Relaxed crystal structures (calculated, ±0.03 eV/atom)

CoFe3Bi4O12
Space group P1 (No. 1), 20 atoms in the conventional cell
Cell: a = 5.503 Å, b = 5.539 Å, c = 9.542 Å, α = 73.31 °, β = 73.48 °, γ = 60.30 °
Fe ×1 at 0.0888 0.1915 0.6381; neighbours 6 O at 1.92–2.15 Å
Fe ×1 at 0.8403 0.9391 0.3878; neighbours 6 O at 1.94–2.09 Å
Fe ×1 at 0.5854 0.6876 0.1395; neighbours 6 O at 1.91–2.18 Å
Co ×1 at 0.3192 0.4681 0.8928; neighbours 6 O at 1.93–1.94 Å
Bi ×1 at 0.9911 0.0158 0.9974; neighbours 6 O at 2.27–2.49 Å
Bi ×1 at 0.7478 0.7459 0.7566; neighbours 6 O at 2.25–2.54 Å
Bi ×1 at 0.5047 0.4931 0.5081; neighbours 6 O at 2.23–2.58 Å
Bi ×1 at 0.2584 0.2534 0.2425; neighbours 6 O at 2.23–2.58 Å
O ×1 at 0.1363 0.3400 0.8055; neighbours 1 Co at 1.93 Å, 1 Fe at 2.12 Å, 2 Bi at 2.25–2.43 Å
O ×1 at 0.4513 0.6419 0.9831; neighbours 1 Co at 1.93 Å, 1 Fe at 1.97 Å, 2 Bi at 2.34–2.42 Å
O ×1 at 0.9918 0.6008 0.5346; neighbours 2 Fe at 1.94–2.05 Å, 2 Bi at 2.29–2.53 Å
O ×1 at 0.1256 0.8457 0.7833; neighbours 1 Co at 1.94 Å, 1 Fe at 1.97 Å, 2 Bi at 2.27–2.49 Å
O ×1 at 0.6532 0.3989 0.7410; neighbours 1 Co at 1.93 Å, 1 Fe at 2.15 Å, 2 Bi at 2.28–2.41 Å
O ×1 at 0.4788 0.0887 0.5494; neighbours 2 Fe at 1.92–2.09 Å, 2 Bi at 2.23–2.54 Å
O ×1 at 0.6420 0.8364 0.2939; neighbours 2 Fe at 1.94–2.04 Å, 2 Bi at 2.27–2.58 Å
O ×1 at 0.9496 0.1485 0.4877; neighbours 2 Fe at 1.92–2.07 Å, 2 Bi at 2.23–2.58 Å
O ×1 at 0.4942 0.1178 0.0245; neighbours 1 Co at 1.93 Å, 1 Fe at 2.18 Å, 2 Bi at 2.23–2.45 Å
O ×1 at 0.6228 0.3499 0.2792; neighbours 2 Fe at 1.91–2.08 Å, 2 Bi at 2.35–2.45 Å
O ×1 at 0.1684 0.8988 0.2326; neighbours 2 Fe at 1.94–2.05 Å, 2 Bi at 2.28–2.49 Å
O ×1 at 0.9844 0.5840 0.0441; neighbours 1 Co at 1.93 Å, 1 Fe at 1.97 Å, 2 Bi at 2.32–2.47 Å
Volume 238.5 Å³ per formula unit, formation energy -1.371 eV/atom

CeGeO2
Space group Cc (No. 9), 32 atoms in the conventional cell
Cell: a = 9.452 Å, b = 9.311 Å, c = 7.277 Å, β = 123.68 °
Ce ×4 at 0.0785 0.5573 0.7571; neighbours 6 O at 2.36–2.56 Å
Ce ×4 at 0.9222 0.2017 0.7271; neighbours 6 O at 2.32–2.62 Å
Ge ×4 at 0.6900 0.4126 0.8438; neighbours 2 O at 1.84–1.96 Å
Ge ×4 at 0.3304 0.2863 0.7314; neighbours 2 O at 1.85–1.89 Å
O ×4 at 0.2797 0.4810 0.6427; neighbours 1 Ge at 1.89 Å, 3 Ce at 2.34–2.56 Å
O ×4 at 0.1201 0.7752 0.6280; neighbours 1 Ge at 1.84 Å, 3 Ce at 2.36–2.62 Å
O ×4 at 0.8998 0.4433 0.8540; neighbours 1 Ge at 1.96 Å, 3 Ce at 2.41–2.49 Å
O ×4 at 0.1792 0.2991 0.8159; neighbours 1 Ge at 1.85 Å, 3 Ce at 2.32–2.57 Å
Volume 66.6 Å³ per formula unit, formation energy -2.459 eV/atom